Relaxed crystal structure (calculated, ±0.03 eV per atom)

### Ag2Cr3TaS8
Space group P-1 (No. 2), 28 atoms in the conventional cell
Cell: a = 6.162 Å, b = 7.196 Å, c = 12.020 Å, α = 97.59 °, β = 104.12 °, γ = 91.19 °
Ta ×2 at 0.0606 0.3414 0.7275; neighbours 6 S at 2.26–3.17 Å
Cr ×2 at 0.7522 0.1179 0.0149; neighbours 6 S at 2.34–2.64 Å
Cr ×2 at 0.3881 0.4177 0.2483; neighbours 6 S at 2.32–2.63 Å
Cr ×2 at 0.3696 0.9325 0.2532; neighbours 6 S at 2.30–2.47 Å
Ag ×2 at 0.0897 0.7776 0.6276; neighbours 4 S at 2.38–3.09 Å
Ag ×2 at 0.7025 0.6160 0.0077; neighbours 6 S at 2.54–2.82 Å
S ×2 at 0.8434 0.3425 0.8736; neighbours 1 Ta at 2.45 Å, 3 Cr at 2.47–2.64 Å, 2 Ag at 2.67–2.80 Å
S ×2 at 0.8524 0.8689 0.8782; neighbours 4 Cr at 2.45–2.59 Å, 1 Ag at 2.82 Å
S ×2 at 0.5248 0.2035 0.3730; neighbours 2 Cr at 2.30–2.32 Å, 1 Ag at 2.38 Å
S ×2 at 0.6111 0.7002 0.3480; neighbours 1 Ta at 2.42 Å, 2 Cr at 2.43–2.47 Å
S ×2 at 0.8872 0.0638 0.6258; neighbours 1 Ta at 2.29 Å, 1 Cr at 2.39 Å, 1 Ag at 2.43 Å
S ×2 at 0.8284 0.5129 0.6095; neighbours 1 Ta at 2.26 Å, 1 Cr at 2.42 Å, 1 Ag at 2.42 Å
S ×2 at 0.6110 0.9148 0.1206; neighbours 3 Cr at 2.34–2.43 Å, 1 Ag at 2.54 Å, 1 Ta at 3.17 Å
S ×2 at 0.6836 0.3782 0.1479; neighbours 2 Cr at 2.41 Å, 3 Ag at 2.57–3.09 Å, 1 Ta at 2.59 Å
Volume 255.8 Å³ per formula unit, formation energy -9.19 eV per formula unit